Relaxed crystal structure (computed, ±0.7 kcal/mol per atom)

### BaTbO3
Space group Imma (No. 74), 20 atoms in the conventional cell
Cell: a = 6.037 Å, b = 8.516 Å, c = 6.071 Å
Ba ×4 at 0.0000 0.7500 0.9969; neighbours 12 O at 2.72–3.35 Å
Tb ×4 at 0.5000 0.5000 0.0000; neighbours 6 O at 2.15 Å
O ×8 at 0.7500 0.5293 0.7500; neighbours 2 Tb at 2.15 Å, 4 Ba at 2.84–3.21 Å
O ×4 at 0.5000 0.7500 0.0554; neighbours 2 Tb at 2.16 Å, 4 Ba at 2.72–3.35 Å
Volume 78.0 Å³ per formula unit, formation energy -385 kcal/mol